# Relaxed crystal structures (calculated, from a machine-learned potential, ±0.05 eV/atom)

MgZnBr4O7
Space group P1 (No. 1), 52 atoms in the conventional cell
Cell: a = 7.074 Å, b = 10.606 Å, c = 12.606 Å, α = 90.08 °, β = 90.13 °, γ = 99.56 °
Mg ×1 at 0.4995 0.5182 0.9796
Mg ×1 at 0.4972 0.0170 0.5206
Mg ×1 at 0.5004 0.9801 0.0044
Mg ×1 at 0.4984 0.4779 0.4959
Zn ×1 at 0.4500 0.9531 0.7568
Zn ×1 at 0.4511 0.4535 0.7433
Zn ×1 at 0.4808 0.0856 0.2149
Zn ×1 at 0.4807 0.5847 0.2864
Br ×1 at 0.0515 0.8638 0.6340
Br ×1 at 0.0528 0.3653 0.8651
Br ×1 at 0.9414 0.0637 0.4123
Br ×1 at 0.9435 0.5642 0.0875
Br ×1 at 0.8693 0.8254 0.0124
Br ×1 at 0.8679 0.3242 0.4887
Br ×1 at 0.0611 0.0892 0.0959
Br ×1 at 0.0599 0.5876 0.4037
Br ×1 at 0.2975 0.6669 0.6407
Br ×1 at 0.2974 0.1675 0.8591
Br ×1 at 0.6517 0.3185 0.2537
Br ×1 at 0.6518 0.8196 0.2459
Br ×1 at 0.8433 0.6276 0.7959
Br ×1 at 0.8428 0.1260 0.7045
Br ×1 at 0.1944 0.4109 0.1486
Br ×1 at 0.1915 0.9109 0.3499
O ×1 at 0.7493 0.6574 0.0381
O ×1 at 0.7472 0.1564 0.4624
O ×1 at 0.2902 0.4594 0.8690
O ×1 at 0.2885 0.9586 0.6307
O ×1 at 0.6569 0.5026 0.8472
O ×1 at 0.6552 0.0014 0.6529
O ×1 at 0.4126 0.5267 0.1396
O ×1 at 0.4104 0.0257 0.3607
O ×1 at 0.3936 0.6942 0.9854
O ×1 at 0.3923 0.1933 0.5150
O ×1 at 0.5315 0.3208 0.0301
O ×1 at 0.5284 0.8190 0.4690
O ×1 at 0.5012 0.0815 0.8698
O ×1 at 0.5014 0.5810 0.6299
O ×1 at 0.5887 0.9361 0.1558
O ×1 at 0.5860 0.4332 0.3447
O ×1 at 0.7149 0.8907 0.9379
O ×1 at 0.7140 0.3901 0.5629
O ×1 at 0.2900 0.0339 0.1041
O ×1 at 0.2885 0.5320 0.3958
O ×1 at 0.3338 0.8537 0.8860
O ×1 at 0.3328 0.3532 0.6143
O ×1 at 0.6792 0.1563 0.0814
O ×1 at 0.6771 0.6547 0.4178
O ×1 at 0.3490 0.7256 0.8896
O ×1 at 0.3479 0.2251 0.6108
O ×1 at 0.6830 0.2685 0.0179
O ×1 at 0.6804 0.7673 0.4813
Volume 233.2 Å³ per formula unit, formation energy -0.463 eV/atom

---

Li6V3P8O29
Space group P1 (No. 1), 92 atoms in the conventional cell
Cell: a = 9.612 Å, b = 9.631 Å, c = 13.688 Å, α = 89.21 °, β = 89.07 °, γ = 60.27 °
Li: neighbours 4 O at 1.80–2.41 Å
V: neighbours 6 O at 1.76–2.04 Å
P: neighbours 4 O at 1.46–1.62 Å
O: neighbours 1 to 2 P at 1.46–1.62 Å, 0 to 2 Li at 1.80–2.41 Å, 0 to 1 V at 1.76–2.04 Å
Volume 550.1 Å³ per formula unit, formation energy -2.526 eV/atom

---

SrH16O10
Space group P1 (No. 1), 54 atoms in the conventional cell
Cell: a = 6.154 Å, b = 6.249 Å, c = 11.214 Å, α = 87.12 °, β = 87.54 °, γ = 89.59 °
Sr ×1 at 0.9738 0.9886 0.4974
Sr ×1 at 0.9993 0.0194 0.0046
H ×1 at 0.0429 0.6648 0.7010
H ×1 at 0.2364 0.5902 0.6086
H ×1 at 0.9270 0.4082 0.6218
H ×1 at 0.6838 0.3596 0.6060
H ×1 at 0.7332 0.8030 0.7211
H ×1 at 0.5913 0.7061 0.6236
H ×1 at 0.3907 0.0197 0.6553
H ×1 at 0.3514 0.2564 0.6105
H ×1 at 0.9606 0.5860 0.1524
H ×1 at 0.7254 0.6340 0.1141
H ×1 at 0.1945 0.2732 0.2100
H ×1 at 0.2734 0.3969 0.0928
H ×1 at 0.3818 0.7482 0.1068
H ×1 at 0.2507 0.8069 0.2225
H ×1 at 0.5493 0.0577 0.1481
H ×1 at 0.6152 0.2908 0.1042
H ×1 at 0.7904 0.2629 0.2822
H ×1 at 0.7038 0.3794 0.3940
H ×1 at 0.2619 0.6119 0.3969
H ×1 at 0.0306 0.5715 0.3513
H ×1 at 0.3639 0.2749 0.3960
H ×1 at 0.4221 0.0479 0.3533
H ×1 at 0.7297 0.8110 0.2909
H ×1 at 0.5944 0.7142 0.4010
H ×1 at 0.1825 0.2639 0.7845
H ×1 at 0.0714 0.4538 0.8529
H ×1 at 0.7308 0.6093 0.9201
H ×1 at 0.0887 0.7746 0.8396
H ×1 at 0.7483 0.1850 0.7768
H ×1 at 0.6332 0.2931 0.8826
H ×1 at 0.4187 0.7571 0.8967
H ×1 at 0.4569 0.9976 0.8675
O ×1 at 0.4688 0.4849 0.5769
O ×1 at 0.5257 0.5261 0.0569
O ×1 at 0.4754 0.4939 0.4440
O ×1 at 0.5832 0.5445 0.9285
O ×1 at 0.0838 0.6459 0.6162
O ×1 at 0.8254 0.2881 0.6264
O ×1 at 0.6563 0.8409 0.6485
O ×1 at 0.2745 0.1213 0.6378
O ×1 at 0.8564 0.7031 0.1447
O ×1 at 0.1438 0.3324 0.1339
O ×1 at 0.3096 0.8685 0.1460
O ×1 at 0.6746 0.1523 0.1366
O ×1 at 0.8374 0.3149 0.3571
O ×1 at 0.1351 0.6855 0.3586
O ×1 at 0.3009 0.1485 0.3594
O ×1 at 0.6652 0.8498 0.3677
O ×1 at 0.1494 0.3164 0.8633
O ×1 at 0.9446 0.7134 0.8427
O ×1 at 0.6890 0.1536 0.8581
O ×1 at 0.3410 0.8936 0.8871
Volume 215.1 Å³ per formula unit, formation energy -1.224 eV/atom

---

Tb3Si2Cl5O6
Space group C2/m (No. 12), 64 atoms in the conventional cell
Cell: a = 10.544 Å, b = 10.364 Å, c = 11.650 Å, β = 103.22 °
Tb ×8 at 0.6666 0.7481 0.6682
Tb ×4 at 0.2500 0.7500 0.0000
Si ×8 at 0.5364 0.6452 0.1439
Cl ×4 at 0.2300 0.0000 0.6673
Cl ×4 at 0.3162 0.0000 0.0034
Cl ×8 at 0.3941 0.2853 0.5791
Cl ×4 at 0.3815 0.0000 0.3598
O ×8 at 0.5872 0.7188 0.8279
O ×4 at 0.9521 0.0000 0.8055
O ×8 at 0.6747 0.2824 0.1720
O ×4 at 0.5000 0.6412 0.0000
Volume 309.9 Å³ per formula unit, formation energy -3.138 eV/atom

* * *

### CeNi2As2
Space group P4/nmm (No. 129), 10 atoms in the conventional cell, origin choice 2
Cell: a = 4.201 Å, c = 9.357 Å
Ce ×2 at 0.7500 0.7500 0.2529; neighbours 9 Ni at 3.12–3.46 Å, 9 As at 3.16–3.52 Å, 4 Ce at 4.20 Å
Ni ×2 at 0.7500 0.7500 0.8828; neighbours 5 As at 2.37 Å, 5 Ce at 3.23–3.46 Å
Ni ×2 at 0.7500 0.2500 0.5000; neighbours 4 As at 2.42 Å, 4 Ni at 2.97 Å, 4 Ce at 3.12 Å
As ×2 at 0.2500 0.2500 0.3710; neighbours 5 Ni at 2.37–2.42 Å, 5 Ce at 3.17–3.52 Å
As ×2 at 0.7500 0.2500 0.0000; neighbours 4 Ni at 2.37 Å, 4 Ce at 3.16 Å
Volume 82.6 Å³ per formula unit, formation energy -0.988 eV/atom
Same arrangement of atoms: CeAu2Al2, LaPt2Si2, SmIr2P2, LaIr2As2

### Ho2Fe17H3
Space group P6_3/mmc (No. 194), 44 atoms in the conventional cell
Cell: a = 8.536 Å, c = 8.258 Å
Ho ×2 at 0.6667 0.3333 0.7500; neighbours 3 H at 2.49 Å, 20 Fe at 2.94–3.21 Å
Ho ×2 at 0.0000 0.0000 0.7500; neighbours 3 H at 2.44 Å, 12 Fe at 3.03–3.12 Å
Fe ×12 at 0.0486 0.6713 0.7500; neighbours 1 H at 1.82 Å, 10 Fe at 2.39–2.72 Å, 2 Ho at 3.03–3.09 Å
Fe ×4 at 0.6667 0.3333 0.1058; neighbours 13 Fe at 2.38–2.72 Å, 1 Ho at 2.94 Å
Fe ×12 at 0.3324 0.1662 0.5173; neighbours 1 H at 1.92 Å, 9 Fe at 2.47–2.67 Å, 2 Ho at 3.12 Å
Fe ×6 at 0.0000 0.5000 0.5000; neighbours 10 Fe at 2.44–2.61 Å, 2 Ho at 3.21 Å
H ×6 at 0.3296 0.1648 0.7500; neighbours 4 Fe at 1.82–1.92 Å, 2 Ho at 2.44–2.49 Å
Volume 260.5 Å³ per formula unit, formation energy -0.034 eV/atom
Same arrangement of atoms: Tm2Fe17H3, Tb2Fe17H3, Y2Fe17H3, Er2Fe17H3

### LiAgF2
Space group P6_3/mmc (No. 194), 8 atoms in the conventional cell
Cell: a = 2.979 Å, c = 11.233 Å
Li ×2 at 0.0000 0.0000 0.5000; neighbours 6 F at 2.04 Å
Ag ×2 at 0.3333 0.6667 0.7500; neighbours 6 F at 2.43 Å
F ×4 at 0.6667 0.3333 0.5970; neighbours 3 Li at 2.04 Å, 3 Ag at 2.43 Å
Volume 43.2 Å³ per formula unit, formation energy -2.101 eV/atom
Same arrangement of atoms: Hf2CS, CsYbSe2, Pr2CBr, Gd2CBr

### VCoTe
Space group F-43m (No. 216), 12 atoms in the conventional cell
Cell: a = 5.844 Å
V ×4 at 0.0000 0.5000 0.5000; neighbours 4 Co at 2.53 Å, 6 Te at 2.92 Å
Co ×4 at 0.2500 0.2500 0.7500; neighbours 4 Te at 2.53 Å, 4 V at 2.53 Å
Te ×4 at 0.0000 0.0000 0.5000; neighbours 4 Co at 2.53 Å, 6 V at 2.92 Å
Volume 49.9 Å³ per formula unit, formation energy -0.072 eV/atom
Same arrangement of atoms: CrNiSb, MnPtSb, LiCdAs, MnFeTe